Crystal structures (computed, from a machine-learned potential, ±0.7 kcal/mol per atom)

Li2MnB2O6
Space group P2_1/c (No. 14), 44 atoms in the conventional cell
Cell: a = 2.924 Å, b = 14.205 Å, c = 9.019 Å, β = 94.13 °
Li ×4 at 0.2603 0.0403 0.6018; neighbours 6 O at 1.93–2.37 Å
Li ×4 at 0.3078 0.2472 0.5960; neighbours 5 O at 1.91–2.40 Å
Mn ×4 at 0.2390 0.6282 0.6335; neighbours 6 O at 1.84–1.98 Å
B ×4 at 0.3733 0.4233 0.6557; neighbours 3 O at 1.33–1.40 Å
B ×4 at 0.3082 0.8406 0.6110; neighbours 3 O at 1.31–1.42 Å
O ×4 at 0.5518 0.3457 0.7346; neighbours 2 B at 1.39–1.42 Å, 1 Li at 1.97 Å
O ×4 at 0.2622 0.5046 0.7174; neighbours 1 B at 1.33 Å, 1 Mn at 1.91 Å, 2 Li at 2.13–2.37 Å
O ×4 at 0.2187 0.7508 0.5522; neighbours 1 B at 1.40 Å, 1 Mn at 1.89 Å, 2 Li at 1.97–1.99 Å
O ×4 at 0.2633 0.9141 0.5241; neighbours 1 B at 1.31 Å, 3 Li at 1.93–1.97 Å
O ×4 at 0.2984 0.4052 0.5032; neighbours 1 B at 1.40 Å, 2 Mn at 1.95–1.98 Å, 1 Li at 2.40 Å
O ×4 at 0.2401 0.1550 0.7473; neighbours 2 Mn at 1.84–1.87 Å, 2 Li at 1.91–2.10 Å
Volume 93.4 Å³ per formula unit, formation energy -604 kcal/mol

LiMn3B3O9
Space group P1 (No. 1), 32 atoms in the conventional cell
Cell: a = 5.123 Å, b = 6.051 Å, c = 11.575 Å, α = 82.18 °, β = 77.90 °, γ = 88.86 °
Li ×1 at 0.8645 0.1334 0.4627; neighbours 4 O at 1.87–2.04 Å
Li ×1 at 0.1889 0.4582 0.7944; neighbours 4 O at 1.87–2.06 Å
Mn ×1 at 0.9933 0.0253 0.7865; neighbours 5 O at 1.99–2.28 Å
Mn ×1 at 0.6359 0.6089 0.8842; neighbours 5 O at 1.89–2.04 Å
Mn ×1 at 0.3219 0.2978 0.5475; neighbours 5 O at 1.91–2.02 Å
Mn ×1 at 0.6950 0.7107 0.4510; neighbours 5 O at 2.03–2.19 Å
Mn ×1 at 0.3318 0.3761 0.1288; neighbours 5 O at 1.86–2.07 Å
Mn ×1 at 0.0003 0.9553 0.2020; neighbours 5 O at 1.87–2.12 Å
B ×1 at 0.7555 0.4135 0.6614; neighbours 3 O at 1.36–1.40 Å
B ×1 at 0.0646 0.7238 0.9993; neighbours 3 O at 1.34–1.40 Å
B ×1 at 0.4262 0.0961 0.3309; neighbours 3 O at 1.36–1.41 Å
B ×1 at 0.5718 0.9264 0.6743; neighbours 3 O at 1.34–1.41 Å
B ×1 at 0.9129 0.2554 0.0004; neighbours 3 O at 1.32–1.41 Å
B ×1 at 0.2643 0.5923 0.3334; neighbours 3 O at 1.35–1.40 Å
O ×1 at 0.6646 0.3485 0.9951; neighbours 1 B at 1.39 Å, 2 Mn at 1.92–2.07 Å
O ×1 at 0.0834 0.2047 0.9051; neighbours 1 B at 1.32 Å, 1 Li at 1.87 Å, 1 Mn at 1.99 Å
O ×1 at 0.0111 0.3685 0.6753; neighbours 1 B at 1.37 Å, 1 Li at 1.94 Å, 2 Mn at 2.02–2.28 Å
O ×1 at 0.5620 0.4692 0.7524; neighbours 1 B at 1.36 Å, 1 Li at 1.87 Å, 1 Mn at 1.95 Å
O ×1 at 0.6922 0.3835 0.5528; neighbours 1 B at 1.40 Å, 2 Mn at 1.99–2.16 Å, 1 Li at 2.04 Å
O ×1 at 0.0021 0.7012 0.8897; neighbours 1 B at 1.40 Å, 2 Mn at 1.98–2.16 Å, 1 Li at 2.06 Å
O ×1 at 0.6803 0.0318 0.3394; neighbours 1 B at 1.37 Å, 1 Li at 2.03 Å, 2 Mn at 2.12–2.19 Å
O ×1 at 0.6102 0.8886 0.7922; neighbours 1 B at 1.41 Å, 2 Mn at 1.89–2.13 Å
O ×1 at 0.2385 0.1451 0.4257; neighbours 1 B at 1.36 Å, 1 Li at 1.87 Å, 1 Mn at 1.91 Å
O ×1 at 0.7619 0.8800 0.5825; neighbours 1 B at 1.34 Å, 1 Li at 1.92 Å, 1 Mn at 2.03 Å
O ×1 at 0.3397 0.0928 0.2233; neighbours 1 B at 1.41 Å, 2 Mn at 1.91–2.02 Å
O ×1 at 0.3390 0.0353 0.6575; neighbours 1 B at 1.39 Å, 2 Mn at 1.91–2.06 Å
O ×1 at 0.9921 0.2402 0.1106; neighbours 1 B at 1.41 Å, 2 Mn at 1.90–2.00 Å
O ×1 at 0.3169 0.5754 0.4479; neighbours 1 B at 1.40 Å, 2 Mn at 1.91–2.13 Å
O ×1 at 0.4407 0.5122 0.2459; neighbours 1 B at 1.35 Å, 1 Mn at 1.86 Å
O ×1 at 0.0327 0.7003 0.3146; neighbours 1 B at 1.39 Å, 2 Mn at 1.91–2.09 Å
O ×1 at 0.8960 0.8179 0.0836; neighbours 1 B at 1.34 Å, 1 Mn at 1.87 Å
O ×1 at 0.3084 0.6356 0.0165; neighbours 1 B at 1.39 Å, 2 Mn at 1.92–2.04 Å
Volume 173.8 Å³ per formula unit, formation energy -859 kcal/mol

Li2Mn3B3O9
Space group P1 (No. 1), 34 atoms in the conventional cell
Cell: a = 6.145 Å, b = 8.032 Å, c = 8.099 Å, α = 60.45 °, β = 87.53 °, γ = 89.03 °
Li ×1 at 0.5114 0.2746 0.7026; neighbours 4 O at 1.90–2.07 Å
Li ×1 at 0.0018 0.0205 0.2760; neighbours 4 O at 1.83–2.04 Å
Li ×1 at 0.9975 0.6952 0.0227; neighbours 4 O at 1.90–2.04 Å
Li ×1 at 0.4920 0.7011 0.0135; neighbours 4 O at 1.88–2.00 Å
Mn ×1 at 0.7784 0.3588 0.9814; neighbours 5 O at 2.00–2.23 Å
Mn ×1 at 0.2770 0.3512 0.9945; neighbours 5 O at 1.97–2.19 Å
Mn ×1 at 0.7132 0.6712 0.3555; neighbours 5 O at 2.00–2.23 Å
Mn ×1 at 0.2136 0.6196 0.4035; neighbours 5 O at 1.92–2.08 Å
Mn ×1 at 0.2484 0.0062 0.6377; neighbours 5 O at 1.97–2.23 Å
Mn ×1 at 0.7495 0.9934 0.6209; neighbours 5 O at 1.89–2.01 Å
B ×1 at 0.4928 0.6629 0.6671; neighbours 3 O at 1.36–1.39 Å
B ×1 at 0.0018 0.6777 0.6646; neighbours 3 O at 1.34–1.40 Å
B ×1 at 0.5002 0.3424 0.3329; neighbours 3 O at 1.35–1.40 Å
B ×1 at 0.9932 0.3436 0.3258; neighbours 3 O at 1.36–1.40 Å
B ×1 at 0.2580 0.9826 0.0217; neighbours 3 O at 1.36–1.40 Å
B ×1 at 0.7574 0.9943 0.9859; neighbours 3 O at 1.37–1.39 Å
O ×1 at 0.2861 0.0878 0.8279; neighbours 1 B at 1.37 Å, 1 Li at 1.91 Å, 1 Mn at 1.97 Å
O ×1 at 0.7499 0.1019 0.7920; neighbours 1 B at 1.37 Å, 1 Li at 1.90 Å, 1 Mn at 1.97 Å
O ×1 at 0.5397 0.4734 0.7761; neighbours 1 B at 1.36 Å, 1 Li at 1.97 Å, 2 Mn at 2.10–2.19 Å
O ×1 at 0.5306 0.1503 0.4591; neighbours 1 B at 1.38 Å, 2 Mn at 1.89–2.15 Å
O ×1 at 0.0576 0.4949 0.7740; neighbours 1 B at 1.34 Å, 2 Mn at 2.11–2.23 Å
O ×1 at 0.9903 0.1452 0.4424; neighbours 1 B at 1.40 Å, 2 Mn at 1.98–2.16 Å, 1 Li at 2.04 Å
O ×1 at 0.2538 0.0697 0.1292; neighbours 1 B at 1.36 Å, 1 Li at 1.83 Å, 1 Mn at 1.97 Å
O ×1 at 0.7830 0.0741 0.0987; neighbours 1 B at 1.37 Å, 1 Li at 1.89 Å, 1 Mn at 2.00 Å
O ×1 at 0.5153 0.7907 0.7345; neighbours 1 B at 1.39 Å, 1 Li at 2.00 Å, 2 Mn at 2.01–2.23 Å
O ×1 at 0.4542 0.4542 0.4180; neighbours 1 B at 1.40 Å, 2 Mn at 1.94–2.23 Å, 1 Li at 2.07 Å
O ×1 at 0.9728 0.8025 0.7375; neighbours 1 B at 1.40 Å, 2 Mn at 1.93–2.21 Å, 1 Li at 2.04 Å
O ×1 at 0.9810 0.4643 0.4011; neighbours 1 B at 1.38 Å, 2 Mn at 1.92–2.23 Å
O ×1 at 0.4274 0.7358 0.4830; neighbours 1 B at 1.38 Å, 2 Mn at 1.93–2.18 Å
O ×1 at 0.9765 0.7514 0.4699; neighbours 1 B at 1.40 Å, 1 Li at 1.95 Å, 2 Mn at 1.99–2.15 Å
O ×1 at 0.5131 0.4185 0.1423; neighbours 1 B at 1.35 Å, 1 Li at 1.98 Å, 2 Mn at 2.16–2.23 Å
O ×1 at 0.0095 0.4167 0.1346; neighbours 1 B at 1.36 Å, 1 Li at 1.96 Å, 2 Mn at 2.13–2.16 Å
O ×1 at 0.7375 0.7961 0.0722; neighbours 1 B at 1.39 Å, 2 Li at 1.88 Å, 1 Mn at 2.00 Å
O ×1 at 0.2356 0.7832 0.1092; neighbours 1 B at 1.40 Å, 2 Li at 1.94–1.97 Å, 1 Mn at 2.08 Å
Volume 173.7 Å³ per formula unit, formation energy -936 kcal/mol

LiMn2B8O14
Space group Pm (No. 6), 25 atoms in the conventional cell
Cell: a = 6.361 Å, b = 5.108 Å, c = 6.741 Å, β = 109.18 °
Li ×1 at 0.3438 0.5000 0.9810; neighbours 5 O at 1.90–2.14 Å
Mn ×1 at 0.0621 0.0000 0.2376; neighbours 7 O at 2.10–2.68 Å
Mn ×1 at 0.8635 0.5000 0.8071; neighbours 8 O at 2.14–2.67 Å
B ×1 at 0.7266 0.0000 0.6601; neighbours 4 O at 1.41–1.57 Å
B ×1 at 0.8667 0.5000 0.1387; neighbours 3 O at 1.41–1.49 Å
B ×2 at 0.6394 0.7639 0.3225; neighbours 4 O at 1.45–1.60 Å
B ×2 at 0.3796 0.7441 0.6749; neighbours 4 O at 1.43–1.56 Å
B ×1 at 0.1244 0.0000 0.8119; neighbours 3 O at 1.35–1.39 Å
B ×1 at 0.2849 0.5000 0.3395; neighbours 4 O at 1.42–1.55 Å
O ×1 at 0.0997 0.5000 0.1359; neighbours 2 B at 1.49 Å, 1 Li at 2.14 Å, 3 Mn at 2.23–2.68 Å
O ×1 at 0.9316 0.0000 0.8673; neighbours 2 B at 1.39–1.57 Å, 3 Mn at 2.36–2.60 Å
O ×1 at 0.5210 0.0000 0.7257; neighbours 3 B at 1.51–1.56 Å
O ×1 at 0.5009 0.5000 0.7567; neighbours 2 B at 1.47 Å, 1 Li at 2.07 Å, 1 Mn at 2.22 Å
O ×2 at 0.2142 0.2307 0.7850; neighbours 2 B at 1.35–1.48 Å, 1 Li at 1.90 Å, 1 Mn at 2.67 Å
O ×2 at 0.2718 0.2687 0.4529; neighbours 2 B at 1.42 Å, 1 Mn at 2.12 Å
O ×1 at 0.5102 0.0000 0.2479; neighbours 2 B at 1.45 Å
O ×2 at 0.7435 0.2311 0.5507; neighbours 2 B at 1.41–1.46 Å, 1 Mn at 2.14 Å
O ×2 at 0.8041 0.2676 0.2168; neighbours 2 B at 1.41–1.46 Å, 1 Mn at 2.10 Å
O ×1 at 0.4967 0.5000 0.2746; neighbours 3 B at 1.55–1.60 Å, 1 Li at 1.90 Å
Volume 206.9 Å³ per formula unit, formation energy -1431 kcal/mol

LiMn3B3O9
Space group P-1 (No. 2), 32 atoms in the conventional cell
Cell: a = 6.076 Å, b = 7.593 Å, c = 8.815 Å, α = 112.58 °, β = 106.62 °, γ = 96.40 °
Li ×2 at 0.4812 0.1629 0.6951; neighbours 4 O at 1.88–2.02 Å
Mn ×2 at 0.1725 0.4179 0.2622; neighbours 5 O at 1.86–2.04 Å
Mn ×2 at 0.0961 0.8439 0.3766; neighbours 5 O at 1.99–2.23 Å
Mn ×2 at 0.5232 0.7798 0.9324; neighbours 5 O at 1.90–2.13 Å
B ×2 at 0.5479 0.7967 0.5929; neighbours 3 O at 1.33–1.43 Å
B ×2 at 0.7671 0.5040 0.0338; neighbours 3 O at 1.35–1.40 Å
B ×2 at 0.8620 0.1268 0.2788; neighbours 3 O at 1.36–1.39 Å
O ×2 at 0.3861 0.6942 0.4241; neighbours 1 B at 1.37 Å, 1 Li at 2.02 Å, 2 Mn at 2.04–2.23 Å
O ×2 at 0.2293 0.3569 0.0348; neighbours 1 B at 1.40 Å, 2 Mn at 1.94–2.02 Å
O ×2 at 0.6702 0.9819 0.6567; neighbours 1 B at 1.33 Å, 1 Li at 1.88 Å, 1 Mn at 1.99 Å
O ×2 at 0.1705 0.0011 0.6493; neighbours 1 B at 1.37 Å, 1 Li at 1.98 Å, 2 Mn at 2.11 Å
O ×2 at 0.9349 0.5510 0.1949; neighbours 1 B at 1.37 Å, 2 Mn at 1.94–2.09 Å
O ×2 at 0.6035 0.3290 0.9400; neighbours 1 B at 1.35 Å, 1 Li at 1.89 Å, 1 Mn at 1.90 Å
O ×2 at 0.0313 0.2995 0.3720; neighbours 1 B at 1.36 Å, 1 Mn at 1.86 Å
O ×2 at 0.7078 0.0775 0.1092; neighbours 1 B at 1.39 Å, 2 Mn at 1.91–2.13 Å
O ×2 at 0.5716 0.7055 0.7091; neighbours 1 B at 1.43 Å, 2 Mn at 1.91–1.95 Å
Volume 174.2 Å³ per formula unit, formation energy -862 kcal/mol

Li5Mn6B6O18
Space group P1 (No. 1), 35 atoms in the conventional cell
Cell: a = 5.166 Å, b = 6.051 Å, c = 12.658 Å, α = 84.44 °, β = 88.48 °, γ = 64.84 °
Li ×1 at 0.1297 0.0611 0.2536; neighbours 4 O at 1.88–2.04 Å
Li ×1 at 0.5531 0.5863 0.0664; neighbours 4 O at 1.92–1.95 Å
Li ×1 at 0.2084 0.2660 0.4112; neighbours 4 O at 1.88–2.01 Å
Li ×1 at 0.7862 0.7278 0.5935; neighbours 4 O at 1.91–2.04 Å
Li ×1 at 0.8657 0.9364 0.7479; neighbours 4 O at 1.87–2.01 Å
Mn ×1 at 0.6301 0.1104 0.1262; neighbours 5 O at 2.04–2.29 Å
Mn ×1 at 0.0526 0.5559 0.1994; neighbours 5 O at 2.07–2.29 Å
Mn ×1 at 0.7081 0.2268 0.5325; neighbours 5 O at 2.07–2.27 Å
Mn ×1 at 0.2813 0.7720 0.4648; neighbours 5 O at 2.05–2.36 Å
Mn ×1 at 0.9541 0.4353 0.8149; neighbours 5 O at 2.12–2.21 Å
Mn ×1 at 0.3734 0.8847 0.8647; neighbours 5 O at 1.89–2.04 Å
B ×1 at 0.0797 0.2105 0.0235; neighbours 3 O at 1.35–1.41 Å
B ×1 at 0.6138 0.4280 0.3063; neighbours 3 O at 1.37–1.39 Å
B ×1 at 0.2737 0.1008 0.6452; neighbours 3 O at 1.36–1.40 Å
B ×1 at 0.7200 0.9039 0.3575; neighbours 3 O at 1.37–1.39 Å
B ×1 at 0.3751 0.5920 0.6918; neighbours 3 O at 1.36–1.39 Å
B ×1 at 0.9381 0.7705 0.9762; neighbours 3 O at 1.37–1.38 Å
O ×1 at 0.7965 0.2764 0.0118; neighbours 1 B at 1.35 Å, 1 Li at 1.94 Å, 1 Mn at 2.06 Å
O ×1 at 0.2031 0.1970 0.1203; neighbours 1 B at 1.38 Å, 1 Li at 1.90 Å, 2 Mn at 2.04–2.29 Å
O ×1 at 0.7982 0.7554 0.0689; neighbours 1 B at 1.38 Å, 1 Li at 1.94 Å, 2 Mn at 2.07–2.14 Å
O ×1 at 0.4857 0.4635 0.2081; neighbours 1 B at 1.38 Å, 1 Li at 1.95 Å, 2 Mn at 2.07–2.29 Å
O ×1 at 0.8952 0.3840 0.3162; neighbours 1 B at 1.37 Å, 2 Li at 1.88–2.04 Å, 1 Mn at 2.07 Å
O ×1 at 0.4577 0.4256 0.3977; neighbours 1 B at 1.39 Å, 1 Li at 1.91 Å, 2 Mn at 2.10–2.15 Å
O ×1 at 0.1392 0.1359 0.5485; neighbours 1 B at 1.38 Å, 1 Li at 1.93 Å, 2 Mn at 2.07–2.36 Å
O ×1 at 0.8731 0.9075 0.2664; neighbours 1 B at 1.39 Å, 1 Li at 1.91 Å, 2 Mn at 2.15–2.18 Å
O ×1 at 0.5546 0.0574 0.6523; neighbours 1 B at 1.36 Å, 2 Li at 1.87–2.04 Å, 1 Mn at 2.07 Å
O ×1 at 0.4386 0.9456 0.3509; neighbours 1 B at 1.37 Å, 2 Li at 1.88–2.01 Å, 1 Mn at 2.05 Å
O ×1 at 0.1237 0.0931 0.7385; neighbours 1 B at 1.40 Å, 1 Li at 1.93 Å, 2 Mn at 2.04–2.19 Å
O ×1 at 0.8494 0.8695 0.4563; neighbours 1 B at 1.39 Å, 1 Li at 1.94 Å, 2 Mn at 2.05–2.27 Å
O ×1 at 0.5282 0.5734 0.5989; neighbours 1 B at 1.39 Å, 1 Li at 1.92 Å, 2 Mn at 2.09–2.15 Å
O ×1 at 0.1025 0.6125 0.6910; neighbours 1 B at 1.36 Å, 2 Li at 1.91–2.01 Å, 1 Mn at 2.12 Å
O ×1 at 0.5079 0.6029 0.7843; neighbours 1 B at 1.39 Å, 2 Mn at 1.93–2.12 Å
O ×1 at 0.2468 0.1794 0.9311; neighbours 1 B at 1.41 Å, 2 Mn at 1.89–2.13 Å
O ×1 at 0.8002 0.7943 0.8807; neighbours 1 B at 1.38 Å, 1 Li at 1.90 Å, 2 Mn at 2.04–2.21 Å
O ×1 at 0.2122 0.7486 0.9802; neighbours 1 B at 1.37 Å, 1 Li at 1.92 Å, 1 Mn at 1.95 Å
Volume 356.4 Å³ per formula unit, formation energy -1978 kcal/mol